Crystal structures (calculated, machine-learned potential, ±1.2 kcal/mol per atom)

### BaSrSmSeO6
Space group F-43m (No. 216), 40 atoms in the conventional cell
Cell: a = 8.309 Å
Ba ×4 at 0.7500 0.7500 0.7500; neighbours 12 O at 2.94 Å
Sr ×4 at 0.2500 0.2500 0.2500; neighbours 12 O at 2.94 Å
Sm ×4 at 0.0000 0.5000 0.5000; neighbours 6 O at 2.23 Å
Se ×4 at 0.0000 0.5000 0.0000; neighbours 6 O at 1.92 Å
O ×24 at 0.0000 0.7689 0.5000; neighbours 1 Se at 1.92 Å, 1 Sm at 2.23 Å, 2 Sr at 2.94 Å, 2 Ba at 2.94 Å
Volume 143.4 Å³ per formula unit, formation energy −566 kcal/mol

### ZnMoN2
Space group P6_3mc (No. 186), 8 atoms in the conventional cell
Cell: a = 2.905 Å, c = 11.446 Å
Zn ×2 at 0.6667 0.3333 0.8372; neighbours 4 N at 1.89–2.12 Å
Mo ×2 at 0.6667 0.3333 0.6080; neighbours 6 N at 2.07–2.14 Å
N ×2 at 0.3333 0.6667 0.5020; neighbours 1 Zn at 1.89 Å, 3 Mo at 2.07 Å
N ×2 at 0.3333 0.6667 0.7238; neighbours 3 Zn at 2.12 Å, 3 Mo at 2.14 Å
Volume 41.8 Å³ per formula unit, formation energy −30 kcal/mol

### LiFePO4
Space group P2_1/c (No. 14), 56 atoms in the conventional cell
Cell: a = 7.642 Å, b = 4.900 Å, c = 17.123 Å, β = 91.70 °
Li ×4 at 0.4970 0.3174 0.0904; neighbours 4 O at 1.91–2.39 Å
Li ×4 at 0.9856 0.9906 0.3136; neighbours 4 O at 1.93–2.05 Å
Fe ×4 at 0.3529 0.4061 0.2785; neighbours 5 O at 2.00–2.19 Å
Fe ×4 at 0.1474 0.7285 0.0198; neighbours 5 O at 1.96–2.34 Å
P ×4 at 0.2377 0.9906 0.1828; neighbours 4 O at 1.51–1.57 Å
P ×4 at 0.2589 0.2211 0.4361; neighbours 4 O at 1.53–1.57 Å
O ×4 at 0.4251 0.1231 0.1893; neighbours 1 P at 1.57 Å, 1 Li at 2.03 Å, 2 Fe at 2.06–2.15 Å
O ×4 at 0.3280 0.0812 0.5109; neighbours 1 P at 1.53 Å, 1 Li at 1.91 Å, 1 Fe at 2.06 Å
O ×4 at 0.3723 0.1361 0.3676; neighbours 1 P at 1.54 Å, 1 Li at 1.98 Å, 1 Fe at 2.02 Å
O ×4 at 0.1692 0.0147 0.0997; neighbours 1 P at 1.51 Å, 1 Fe at 1.96 Å
O ×4 at 0.2429 0.6934 0.2100; neighbours 1 P at 1.53 Å, 1 Fe at 2.00 Å, 1 Li at 2.04 Å
O ×4 at 0.2598 0.5334 0.4389; neighbours 1 P at 1.53 Å, 1 Fe at 2.02 Å, 1 Li at 2.39 Å
O ×4 at 0.1267 0.1672 0.2368; neighbours 1 P at 1.54 Å, 2 Li at 1.93–1.99 Å, 1 Fe at 2.19 Å
O ×4 at 0.0714 0.0964 0.4242; neighbours 1 P at 1.57 Å, 1 Li at 2.05 Å, 2 Fe at 2.06–2.34 Å
Volume 80.1 Å³ per formula unit, formation energy −374 kcal/mol

### SmCrO4
Space group Fddd (No. 70), 48 atoms in the conventional cell, origin choice 2
Cell: a = 6.327 Å, b = 10.074 Å, c = 10.333 Å
Sm ×8 at 0.3750 0.8750 0.3750; neighbours 8 O at 2.36–2.44 Å
Cr ×8 at 0.3750 0.3750 0.3750; neighbours 4 O at 1.70 Å
O ×32 at 0.2986 0.7205 0.2098; neighbours 1 Cr at 1.70 Å, 2 Sm at 2.36–2.44 Å
Volume 82.3 Å³ per formula unit, formation energy −377 kcal/mol

### Ba8W3Re2O24
Space group C2 (No. 5), 74 atoms in the conventional cell
Cell: a = 9.995 Å, b = 5.737 Å, c = 19.230 Å, β = 99.57 °
Ba ×4 at 0.2288 0.4958 0.1878; neighbours 12 O at 2.60–3.01 Å
Ba ×4 at 0.3163 0.4884 0.4466; neighbours 12 O at 2.72–3.42 Å
Ba ×4 at 0.3817 0.4867 0.6535; neighbours 11 O at 2.51–3.55 Å
Ba ×4 at 0.3501 0.9962 0.0524; neighbours 12 O at 2.64–3.08 Å
Re ×4 at 0.4614 0.4910 0.8852; neighbours 6 O at 1.78–2.36 Å
W ×4 at 0.4233 0.9813 0.2565; neighbours 6 O at 1.76–2.48 Å
W ×2 at 0.5000 0.9887 0.5000; neighbours 6 O at 1.92 Å
O ×4 at 0.3648 0.5127 0.0672; neighbours 1 Re at 1.83 Å, 4 Ba at 2.79–2.98 Å
O ×4 at 0.4393 0.2287 0.5572; neighbours 1 W at 1.92 Å, 4 Ba at 2.51–2.89 Å
O ×4 at 0.4524 0.8019 0.1742; neighbours 1 W at 1.95 Å, 1 Re at 2.36 Å, 3 Ba at 2.64–2.95 Å
O ×4 at 0.3224 0.9899 0.4432; neighbours 1 W at 1.92 Å, 4 Ba at 2.52–2.88 Å
O ×4 at 0.0939 0.4921 0.2983; neighbours 1 W at 1.76 Å, 4 Ba at 2.70–3.31 Å
O ×4 at 0.3014 0.5117 0.8207; neighbours 1 Re at 1.86 Å, 1 W at 2.48 Å, 4 Ba at 2.80–3.44 Å
O ×4 at 0.3505 0.2342 0.2897; neighbours 1 W at 1.79 Å, 4 Ba at 2.60–3.42 Å
O ×4 at 0.1475 0.2514 0.7010; neighbours 1 W at 1.76 Å, 4 Ba at 2.72–3.29 Å
O ×4 at 0.0609 0.2501 0.4428; neighbours 1 W at 1.92 Å, 4 Ba at 2.53–2.89 Å
O ×4 at 0.4741 0.2819 0.1762; neighbours 1 Re at 1.87 Å, 1 W at 2.42 Å, 4 Ba at 2.78–3.55 Å
O ×4 at 0.0937 0.2425 0.0686; neighbours 1 Re at 1.83 Å, 4 Ba at 2.81–2.99 Å
O ×4 at 0.0982 0.7693 0.0630; neighbours 1 Re at 1.78 Å, 4 Ba at 2.83–2.98 Å
Volume 543.7 Å³ per formula unit, formation energy −2281 kcal/mol

### ZnCuP2O7
Space group P-1 (No. 2), 22 atoms in the conventional cell
Cell: a = 5.357 Å, b = 6.299 Å, c = 7.398 Å, α = 81.52 °, β = 88.07 °, γ = 71.83 °
Zn ×2 at 0.3250 0.6580 0.6472; neighbours 6 O at 2.01–2.19 Å
Cu ×2 at 0.2753 0.1594 0.1793; neighbours 4 O at 1.94–2.00 Å
P ×2 at 0.1817 0.6887 0.0901; neighbours 4 O at 1.50–1.59 Å
P ×2 at 0.2288 0.1968 0.6193; neighbours 4 O at 1.50–1.58 Å
O ×2 at 0.0885 0.6972 0.8951; neighbours 1 P at 1.53 Å, 1 Cu at 1.94 Å, 1 Zn at 2.19 Å
O ×2 at 0.3041 0.8678 0.1093; neighbours 1 P at 1.50 Å, 1 Cu at 1.94 Å
O ×2 at 0.3540 0.4511 0.1657; neighbours 1 P at 1.53 Å, 1 Cu at 2.00 Å, 1 Zn at 2.12 Å
O ×2 at 0.6032 0.6496 0.4269; neighbours 1 P at 1.51 Å, 2 Zn at 2.01–2.17 Å
O ×2 at 0.0377 0.2140 0.4704; neighbours 1 P at 1.50 Å, 1 Zn at 2.03 Å
O ×2 at 0.0846 0.2729 0.8001; neighbours 2 P at 1.58 Å
O ×2 at 0.6016 0.0478 0.3217; neighbours 1 P at 1.53 Å, 1 Cu at 1.95 Å, 1 Zn at 2.06 Å
Volume 117.3 Å³ per formula unit, formation energy −549 kcal/mol